Crystal structures (calculated, ±0.05 eV/atom)

### TaMnGe
Space group P-62m (No. 189), 9 atoms in the conventional cell
Cell: a = 7.206 Å, c = 3.166 Å
Ta ×3 at 0.0000 0.7221 0.0000; neighbours 4 Ge at 2.55–2.62 Å, 6 Mn at 2.92 Å, 4 Ta at 3.17–3.47 Å
Mn ×3 at 0.0000 0.3808 0.5000; neighbours 5 Ge at 2.74 Å, 6 Ta at 2.92 Å, 2 Mn at 3.17 Å
Ge ×2 at 0.3333 0.6667 0.0000; neighbours 3 Ta at 2.62 Å, 6 Mn at 2.75 Å
Ge ×1 at 0.0000 0.0000 0.5000; neighbours 6 Ta at 2.55 Å, 3 Mn at 2.74 Å
Volume 47.5 Å³ per formula unit, formation energy -0.077 eV/atom

---

### TbMn2Ge2
Space group I4/mmm (No. 139), 10 atoms in the conventional cell
Cell: a = 3.951 Å, c = 10.850 Å
Tb ×2 at 0.0000 0.0000 0.0000; neighbours 8 Ge at 3.07 Å, 8 Mn at 3.36 Å, 4 Tb at 3.95 Å
Mn ×4 at 0.0000 0.5000 0.2500; neighbours 4 Ge at 2.45 Å, 4 Mn at 2.79 Å, 4 Tb at 3.36 Å
Ge ×4 at 0.5000 0.5000 0.1162; neighbours 4 Mn at 2.45 Å, 1 Ge at 2.52 Å, 4 Tb at 3.07 Å
Volume 84.7 Å³ per formula unit, formation energy -0.598 eV/atom
Same arrangement of atoms: CaMn2Ge2, YbZn2Ga2, PrFe2Ge2, PrZn2Al2

---

### TbMn5Ge3
Space group Pnma (No. 62), 36 atoms in the conventional cell
Cell: a = 12.951 Å, b = 3.859 Å, c = 11.427 Å
Tb ×4 at 0.7935 0.2500 0.9099; neighbours 6 Ge at 2.96–2.99 Å, 12 Mn at 3.28–3.79 Å, 2 Tb at 3.86 Å
Mn ×4 at 0.0632 0.2500 0.4685; neighbours 4 Ge at 2.48–2.51 Å, 8 Mn at 2.63–3.61 Å, 1 Tb at 3.29 Å
Mn ×4 at 0.8157 0.2500 0.6145; neighbours 4 Ge at 2.51 Å, 6 Mn at 2.66–3.61 Å, 3 Tb at 3.34–3.39 Å
Mn ×4 at 0.1872 0.7500 0.7962; neighbours 4 Ge at 2.48–2.51 Å, 5 Mn at 2.74–3.04 Å, 3 Tb at 3.34–3.37 Å
Mn ×4 at 0.9981 0.7500 0.9107; neighbours 4 Ge at 2.51–2.54 Å, 5 Mn at 2.78–2.99 Å, 3 Tb at 3.28–3.39 Å
Mn ×4 at 0.5217 0.2500 0.7873; neighbours 5 Ge at 2.65–2.69 Å, 8 Mn at 2.84–3.04 Å, 2 Tb at 3.72–3.79 Å
Ge ×4 at 0.1225 0.2500 0.9141; neighbours 7 Mn at 2.50–2.65 Å, 2 Tb at 2.99 Å
Ge ×4 at 0.8797 0.2500 0.4071; neighbours 7 Mn at 2.48–2.69 Å, 2 Tb at 2.96 Å
Ge ×4 at 0.8785 0.7500 0.7379; neighbours 7 Mn at 2.48–2.69 Å, 2 Tb at 2.97 Å
Volume 142.8 Å³ per formula unit, formation energy -0.382 eV/atom